# Crystal structures (calculated, from a machine-learned potential, ±5 kJ/mol per atom)

LiEuS2
Space group P4/mmm (No. 123), 4 atoms in the conventional cell
Cell: a = 3.952 Å, c = 5.338 Å
Li ×1; neighbours 6 S at 2.67–2.79 Å
Eu ×1; neighbours 6 S at 2.67–2.79 Å
S ×1; neighbours 2 Li at 2.67 Å, 4 Eu at 2.79 Å
S ×1; neighbours 2 Eu at 2.67 Å, 4 Li at 2.79 Å
Volume 83.4 Å³ per formula unit, formation energy -685 kJ/mol

LiEu2Si3
Space group C2/m (No. 12), 24 atoms in the conventional cell
Cell: a = 15.318 Å, b = 4.541 Å, c = 7.780 Å, β = 104.50 °
Li ×4; neighbours 3 Si at 2.54–2.59 Å, 6 Eu at 3.03–3.47 Å
Eu ×4; neighbours 9 Si at 3.21–3.39 Å, 3 Li at 3.30–3.47 Å, 8 Eu at 3.86–4.54 Å
Eu ×4; neighbours 3 Li at 3.03–3.14 Å, 9 Si at 3.16–3.28 Å, 8 Eu at 3.86–4.63 Å
Si ×4; neighbours 1 Si at 2.33 Å, 2 Li at 2.59 Å, 6 Eu at 3.21–3.29 Å
Si ×4; neighbours 2 Si at 2.34–2.36 Å, 1 Li at 2.54 Å, 6 Eu at 3.16–3.39 Å
Si ×4; neighbours 3 Si at 2.33–2.38 Å, 6 Eu at 3.17–3.28 Å
Volume 131.0 Å³ per formula unit, formation energy -298 kJ/mol

Li2EuSn
Space group Fm-3m (No. 225), 16 atoms in the conventional cell
Cell: a = 7.016 Å
Li ×8; neighbours 4 Sn at 3.04 Å, 4 Eu at 3.04 Å
Eu ×4; neighbours 8 Li at 3.04 Å, 6 Sn at 3.51 Å
Sn ×4; neighbours 8 Li at 3.04 Å, 6 Eu at 3.51 Å
Volume 86.3 Å³ per formula unit, formation energy -218 kJ/mol